# Relaxed crystal structures (computed, machine-learned potential, ±0.05 eV per atom)

Ce4RuCd
Space group F-43m (No. 216), 96 atoms in the conventional cell
Cell: a = 13.842 Å
Ce ×24 at 0.0000 0.0000 0.8108
Ce ×24 at 0.7500 0.2500 0.9406
Ce ×16 at 0.9026 0.4026 0.0974
Cd ×16 at 0.6718 0.1718 0.3282
Ru ×16 at 0.6125 0.6125 0.3875
Volume 165.8 Å³ per formula unit, formation energy -1.62 eV per formula unit

Li31Zr2P13
Space group R3m (No. 160), 138 atoms in the conventional cell
Cell: a = 4.156 Å, c = 136.057 Å
Li ×3 at 0.0000 0.0000 0.0574
Li ×3 at 0.0000 0.0000 0.0208
Li ×3 at 0.6667 0.3333 0.0665
Li ×3 at 0.6667 0.3333 0.0842
Li ×3 at 0.6667 0.3333 0.0468
Li ×3 at 0.3333 0.6667 0.0919
Li ×3 at 0.3333 0.6667 0.1099
Li ×3 at 0.3333 0.6667 0.0718
Li ×3 at 0.0000 0.0000 0.1362
Li ×3 at 0.0000 0.0000 0.1177
Li ×3 at 0.0000 0.0000 0.0974
Li ×3 at 0.6667 0.3333 0.1605
Li ×3 at 0.6667 0.3333 0.1253
Li ×3 at 0.3333 0.6667 0.1855
Li ×3 at 0.3333 0.6667 0.1470
Li ×3 at 0.0000 0.0000 0.2115
Li ×3 at 0.0000 0.0000 0.1729
Li ×3 at 0.6667 0.3333 0.2327
Li ×3 at 0.6667 0.3333 0.1978
Li ×3 at 0.3333 0.6667 0.2222
Li ×3 at 0.3333 0.6667 0.2405
Li ×3 at 0.3333 0.6667 0.2610
Li ×3 at 0.0000 0.0000 0.2665
Li ×3 at 0.0000 0.0000 0.2870
Li ×3 at 0.0000 0.0000 0.2486
Li ×3 at 0.6667 0.3333 0.2924
Li ×3 at 0.6667 0.3333 0.3125
Li ×3 at 0.6667 0.3333 0.2746
Li ×3 at 0.3333 0.6667 0.3184
Li ×3 at 0.3333 0.6667 0.3005
Li ×3 at 0.0000 0.0000 0.3272
Zr ×3 at 0.6667 0.3333 0.0081
Zr ×3 at 0.3333 0.6667 0.0336
P ×3 at 0.0000 0.0000 0.0004
P ×3 at 0.6667 0.3333 0.0271
P ×3 at 0.3333 0.6667 0.0521
P ×3 at 0.0000 0.0000 0.0766
P ×3 at 0.3333 0.6667 0.1280
P ×3 at 0.6667 0.3333 0.1023
P ×3 at 0.0000 0.0000 0.1546
P ×3 at 0.6667 0.3333 0.1792
P ×3 at 0.3333 0.6667 0.2038
P ×3 at 0.6667 0.3333 0.2565
P ×3 at 0.0000 0.0000 0.2305
P ×3 at 0.3333 0.6667 0.2824
P ×3 at 0.0000 0.0000 0.3084
Volume 678.5 Å³ per formula unit, formation energy -31.17 eV per formula unit